## Relaxed crystal structures (computed, ±5 kJ/mol per atom)

### La4SnBi2
Space group I-42d (No. 122), 28 atoms in the conventional cell
Cell: a = 9.728 Å, c = 9.769 Å
La ×16 at 0.0694 0.8186 0.3011; neighbours 2 Sn at 3.21–3.50 Å, 4 Bi at 3.24–3.52 Å, 11 La at 3.69–4.72 Å
Sn ×4 at 0.5000 0.5000 0.5000; neighbours 8 La at 3.21–3.50 Å
Bi ×8 at 0.2500 0.3775 0.8750; neighbours 8 La at 3.24–3.52 Å
Volume 231.1 Å³ per formula unit, formation energy -704 kJ/mol

---

### La2ZnBi4
Space group P-4m2 (No. 115), 7 atoms in the conventional cell
Cell: a = 4.547 Å, c = 10.093 Å
La ×2 at 0.0000 0.5000 0.7426; neighbours 9 Bi at 3.34–4.00 Å, 2 Zn at 3.34 Å, 4 La at 4.55 Å
Zn ×1 at 0.0000 0.0000 0.5000; neighbours 4 Bi at 2.75 Å, 4 La at 3.34 Å
Bi ×2 at 0.0000 0.5000 0.3462; neighbours 2 Zn at 2.75 Å, 5 La at 3.34–4.00 Å
Bi ×1 at 0.0000 0.0000 0.0000; neighbours 4 Bi at 3.22 Å, 4 La at 3.45 Å
Bi ×1 at 0.5000 0.5000 0.0000; neighbours 4 Bi at 3.22 Å, 4 La at 3.45 Å
Volume 208.7 Å³ per formula unit, formation energy -527 kJ/mol
Same arrangement of atoms: Nd2FeSb4, Dy2NiSb4, Pr2ZnBi4, Nd2ZnSb4

---

### LiBi
Space group P4/mmm (No. 123), 2 atoms in the conventional cell
Cell: a = 3.324 Å, c = 4.189 Å
Li ×1 at 0.0000 0.0000 0.5000; neighbours 8 Bi at 3.15 Å
Bi ×1 at 0.5000 0.5000 0.0000; neighbours 8 Li at 3.15 Å, 4 Bi at 3.32 Å
Volume 46.3 Å³ per formula unit, formation energy -80 kJ/mol

---

### LiMgBi
Space group F-43m (No. 216), 12 atoms in the conventional cell
Cell: a = 6.712 Å
Li ×4 at 0.0000 0.0000 0.0000; neighbours 4 Bi at 2.91 Å, 6 Mg at 3.36 Å
Mg ×4 at 0.0000 0.0000 0.5000; neighbours 4 Bi at 2.91 Å, 6 Li at 3.36 Å
Bi ×4 at 0.2500 0.7500 0.7500; neighbours 4 Mg at 2.91 Å, 4 Li at 2.91 Å
Volume 75.6 Å³ per formula unit, formation energy -157 kJ/mol
Same arrangement of atoms: MnRhSb, TiCoSn, TaPtGa, NbNiIn

---

### LiMg6Bi
Space group Amm2 (No. 38), 16 atoms in the conventional cell
Cell: a = 5.102 Å, b = 6.451 Å, c = 11.072 Å
Li ×2 at 0.0000 0.5000 0.3352; neighbours 10 Mg at 3.11–3.30 Å, 2 Bi at 3.12 Å
Mg ×4 at 0.0000 0.2398 0.0784; neighbours 8 Mg at 3.09–3.36 Å, 2 Li at 3.11–3.30 Å, 2 Bi at 3.23 Å
Mg ×2 at 0.0000 0.5000 0.8353; neighbours 10 Mg at 3.15–3.24 Å, 2 Li at 3.23 Å
Mg ×4 at 0.5000 0.2498 0.9161; neighbours 8 Mg at 3.12–3.23 Å, 2 Bi at 3.14–3.26 Å, 2 Li at 3.15 Å
Mg ×2 at 0.5000 0.5000 0.6687; neighbours 10 Mg at 3.15–3.23 Å, 2 Bi at 3.23 Å
Bi ×2 at 0.5000 0.5000 0.1723; neighbours 2 Li at 3.12 Å, 10 Mg at 3.14–3.26 Å
Volume 182.2 Å³ per formula unit, formation energy -69 kJ/mol

---

### LiMg14BiO16
Space group Pmmm (No. 47), 32 atoms in the conventional cell
Cell: a = 4.290 Å, b = 8.528 Å, c = 8.535 Å
Li ×1 at 0.0000 0.5000 0.0000; neighbours 6 O at 2.00–2.24 Å
Mg ×1 at 0.0000 0.5000 0.5000; neighbours 6 O at 2.03–2.14 Å
Mg ×1 at 0.0000 0.0000 0.5000; neighbours 6 O at 1.98–2.14 Å
Mg ×2 at 0.5000 0.2721 0.0000; neighbours 6 O at 1.94–2.32 Å
Mg ×2 at 0.5000 0.2544 0.5000; neighbours 6 O at 2.09–2.17 Å
Mg ×2 at 0.5000 0.5000 0.7540; neighbours 6 O at 2.10–2.17 Å
Mg ×2 at 0.5000 0.0000 0.7355; neighbours 6 O at 2.01–2.26 Å
Mg ×4 at 0.0000 0.2632 0.7462; neighbours 6 O at 2.02–2.25 Å
Bi ×1 at 0.0000 0.0000 0.0000; neighbours 6 O at 2.14–2.29 Å
O ×2 at 0.0000 0.5000 0.7378; neighbours 5 Mg at 2.02–2.15 Å, 1 Li at 2.24 Å
O ×2 at 0.0000 0.0000 0.7322; neighbours 5 Mg at 1.98–2.25 Å, 1 Bi at 2.29 Å
O ×4 at 0.5000 0.2477 0.7511; neighbours 6 Mg at 2.12–2.15 Å
O ×1 at 0.5000 0.5000 0.0000; neighbours 4 Mg at 1.94–2.10 Å, 2 Li at 2.14 Å
O ×1 at 0.5000 0.0000 0.0000; neighbours 2 Bi at 2.14 Å, 4 Mg at 2.26–2.32 Å
O ×1 at 0.5000 0.5000 0.5000; neighbours 6 Mg at 2.09–2.17 Å
O ×1 at 0.5000 0.0000 0.5000; neighbours 6 Mg at 2.01–2.17 Å
O ×2 at 0.0000 0.2660 0.0000; neighbours 1 Li at 2.00 Å, 4 Mg at 2.15–2.17 Å, 1 Bi at 2.27 Å
O ×2 at 0.0000 0.2502 0.5000; neighbours 6 Mg at 2.10–2.15 Å
Volume 312.2 Å³ per formula unit, formation energy -8740 kJ/mol


## Relaxed crystal structures (±0.05 eV/atom)

Li3Mg5PbBi3
Space group R3m (No. 160), 36 atoms in the conventional cell
Cell: a = 4.757 Å, c = 46.710 Å
Li ×3; neighbours 1 Pb at 2.88 Å, 3 Bi at 2.93 Å, 3 Mg at 3.34 Å
Li ×3; neighbours 4 Bi at 2.88–2.92 Å, 6 Mg at 3.35 Å
Li ×3; neighbours 4 Bi at 2.90 Å
Mg ×3; neighbours 4 Bi at 2.90–2.92 Å, 3 Li at 3.35 Å
Mg ×3; neighbours 1 Pb at 2.90 Å, 3 Bi at 2.94 Å, 3 Mg at 3.38 Å
Mg ×3; neighbours 3 Pb at 2.92 Å, 1 Bi at 2.92 Å, 3 Mg at 3.34 Å, 3 Li at 3.34 Å
Mg ×3; neighbours 4 Bi at 2.90–2.93 Å, 3 Li at 3.36 Å
Mg ×3; neighbours 3 Pb at 2.90 Å, 1 Bi at 3.02 Å, 6 Mg at 3.34–3.38 Å
Bi ×3; neighbours 4 Li at 2.88–2.93 Å, 4 Mg at 2.90 Å
Bi ×3; neighbours 4 Mg at 2.90–2.93 Å, 4 Li at 2.90–2.92 Å
Bi ×3; neighbours 3 Li at 2.91 Å, 5 Mg at 2.92–3.02 Å
Pb ×3; neighbours 1 Li at 2.88 Å, 7 Mg at 2.90–2.92 Å
Volume 305.1 Å³ per formula unit, formation energy -0.444 eV/atom

Li5Mn3Bi2P6O24
Space group P1 (No. 1), 40 atoms in the conventional cell
Cell: a = 8.261 Å, b = 8.319 Å, c = 8.889 Å, α = 64.06 °, β = 67.41 °, γ = 62.42 °
Li ×1; neighbours 4 O at 1.90–2.45 Å
Li ×1; neighbours 4 O at 1.94–2.03 Å
Li ×1; neighbours 4 O at 1.86–2.14 Å
Li ×1; neighbours 5 O at 1.84–2.42 Å
Li ×1; neighbours 5 O at 1.96–2.19 Å
Mn ×1; neighbours 6 O at 2.03–2.31 Å
Mn ×1; neighbours 5 O at 1.89–2.13 Å
Mn ×1; neighbours 6 O at 2.11–2.61 Å
Bi ×1; neighbours 6 O at 2.09–2.85 Å
Bi ×1; neighbours 7 O at 2.23–2.74 Å
P ×1; neighbours 4 O at 1.51–1.55 Å
P ×1; neighbours 4 O at 1.52–1.54 Å
P ×1; neighbours 4 O at 1.51–1.56 Å
P ×1; neighbours 4 O at 1.51–1.59 Å
P ×1; neighbours 4 O at 1.52–1.55 Å
P ×1; neighbours 4 O at 1.52–1.55 Å
O ×1; neighbours 1 P at 1.53 Å, 1 Bi at 2.17 Å
O ×1; neighbours 1 P at 1.51 Å, 1 Li at 2.02 Å, 1 Mn at 2.11 Å
O ×1; neighbours 1 P at 1.51 Å, 1 Li at 1.95 Å, 1 Mn at 2.19 Å
O ×1; neighbours 1 P at 1.54 Å, 1 Li at 2.03 Å, 1 Bi at 2.30 Å
O ×1; neighbours 1 P at 1.55 Å, 1 Mn at 2.20 Å, 1 Bi at 2.23 Å
O ×1; neighbours 1 P at 1.54 Å, 1 Li at 1.87 Å, 1 Bi at 2.43 Å
O ×1; neighbours 1 P at 1.54 Å, 1 Mn at 1.89 Å, 1 Li at 1.96 Å
O ×1; neighbours 1 P at 1.54 Å, 1 Mn at 2.24 Å, 1 Bi at 2.32 Å
O ×1; neighbours 1 P at 1.56 Å, 1 Li at 1.99 Å, 1 Mn at 2.31 Å, 1 Bi at 2.33 Å
O ×1; neighbours 1 P at 1.53 Å, 1 Li at 2.00 Å, 1 Mn at 2.13 Å
O ×1; neighbours 1 P at 1.59 Å, 1 Bi at 2.09 Å, 1 Li at 2.17 Å
O ×1; neighbours 1 P at 1.55 Å, 1 Mn at 1.95 Å, 1 Li at 2.14 Å
O ×1; neighbours 1 P at 1.52 Å, 3 Li at 1.90–2.22 Å
O ×1; neighbours 1 P at 1.54 Å, 1 Mn at 1.92 Å, 1 Bi at 2.85 Å
O ×1; neighbours 1 P at 1.55 Å, 2 Li at 1.96–2.45 Å, 1 Bi at 2.41 Å
O ×1; neighbours 1 P at 1.53 Å, 1 Li at 1.94 Å, 1 Mn at 2.17 Å
O ×1; neighbours 1 P at 1.55 Å, 1 Li at 2.13 Å, 1 Mn at 2.16 Å, 1 Bi at 2.74 Å
O ×1; neighbours 1 P at 1.53 Å, 2 Li at 1.84–2.19 Å, 1 Bi at 2.54 Å
O ×1; neighbours 1 P at 1.55 Å, 1 Mn at 1.89 Å
O ×1; neighbours 1 P at 1.55 Å, 1 Li at 1.97 Å, 1 Mn at 2.20 Å, 1 Bi at 2.72 Å
O ×1; neighbours 1 P at 1.54 Å, 2 Li at 1.86–2.42 Å, 1 Bi at 2.45 Å
O ×1; neighbours 1 P at 1.52 Å, 2 Mn at 2.09–2.61 Å
O ×1; neighbours 1 P at 1.51 Å, 1 Mn at 2.03 Å
O ×1; neighbours 1 P at 1.52 Å, 1 Li at 1.94 Å, 1 Mn at 2.16 Å
Volume 474.1 Å³ per formula unit, formation energy -2.372 eV/atom

RbLiBi2Mo4O16
Space group C2/c (No. 15), 96 atoms in the conventional cell
Cell: a = 5.281 Å, b = 12.885 Å, c = 19.451 Å, β = 92.87 °
Rb ×4; neighbours 10 O at 2.76–3.09 Å
Li ×4; neighbours 4 O at 2.01–2.06 Å
Bi ×8; neighbours 8 O at 2.27–2.62 Å
Mo ×8; neighbours 4 O at 1.73–1.83 Å
Mo ×8; neighbours 5 O at 1.73–2.54 Å
O ×8; neighbours 1 Mo at 1.86 Å, 2 Bi at 2.43 Å
O ×8; neighbours 1 Mo at 1.74 Å, 1 Li at 2.06 Å, 1 Rb at 2.77 Å
O ×8; neighbours 1 Mo at 1.81 Å, 1 Bi at 2.27 Å, 1 Rb at 3.08 Å
O ×8; neighbours 1 Mo at 1.79 Å, 2 Bi at 2.53–2.62 Å
O ×8; neighbours 1 Mo at 1.83 Å, 2 Bi at 2.37–2.53 Å
O ×8; neighbours 2 Mo at 1.73–2.54 Å, 1 Rb at 2.76 Å
O ×8; neighbours 1 Mo at 1.76 Å, 1 Bi at 2.47 Å, 1 Rb at 3.09 Å
O ×8; neighbours 1 Mo at 1.73 Å, 1 Li at 2.01 Å, 1 Rb at 3.09 Å
Volume 330.5 Å³ per formula unit, formation energy -1.934 eV/atom

Li3BiN2
Space group Cc (No. 9), 96 atoms in the conventional cell
Cell: a = 13.092 Å, b = 10.778 Å, c = 10.923 Å, β = 124.88 °
Li ×4; neighbours 3 N at 1.99–2.17 Å
Li ×4; neighbours 3 N at 1.96–2.14 Å
Li ×4; neighbours 3 N at 2.04–2.15 Å
Li ×4; neighbours 3 N at 1.99–2.15 Å
Li ×4; neighbours 3 N at 1.97–2.40 Å
Li ×4; neighbours 3 N at 2.08–2.22 Å
Li ×4; neighbours 4 N at 2.03–2.31 Å
Li ×4; neighbours 3 N at 2.03–2.18 Å
Li ×4; neighbours 3 N at 2.03–2.08 Å
Li ×4; neighbours 3 N at 2.02–2.27 Å
Li ×4; neighbours 3 N at 2.04–2.12 Å
Li ×4; neighbours 3 N at 1.95–2.21 Å
Bi ×4; neighbours 3 N at 2.17–2.21 Å
Bi ×4; neighbours 3 N at 2.14–2.25 Å
Bi ×4; neighbours 3 N at 2.11–2.25 Å
Bi ×4; neighbours 3 N at 2.12–2.26 Å
N ×4; neighbours 3 Li at 1.99–2.07 Å, 2 Bi at 2.17–2.26 Å
N ×4; neighbours 6 Li at 2.04–2.22 Å, 1 Bi at 2.14 Å
N ×4; neighbours 4 Li at 2.04–2.11 Å, 2 Bi at 2.21 Å
N ×4; neighbours 5 Li at 1.95–2.08 Å, 1 Bi at 2.11 Å
N ×4; neighbours 4 Li at 2.03–2.15 Å, 2 Bi at 2.21–2.25 Å
N ×4; neighbours 5 Li at 1.97–2.09 Å, 1 Bi at 2.12 Å
N ×4; neighbours 4 Li at 2.03–2.40 Å, 2 Bi at 2.20–2.25 Å
N ×4; neighbours 6 Li at 2.03–2.17 Å, 1 Bi at 2.22 Å
Volume 79.0 Å³ per formula unit, formation energy -0.133 eV/atom